## Relaxed crystal structures (computed, ±0.05 eV per atom)

### ZrMo2O8
Space group P-3m1 (No. 164), 11 atoms in the conventional cell
Cell: a = 5.883 Å, c = 5.861 Å
Zr ×1 at 0.0000 0.0000 0.5000; neighbours 6 O at 2.07 Å
Mo ×2 at 0.3333 0.6667 0.7986; neighbours 4 O at 1.70–1.79 Å
O ×2 at 0.6667 0.3333 0.9117; neighbours 1 Mo at 1.70 Å
O ×6 at 0.8326 0.1674 0.2992; neighbours 1 Mo at 1.79 Å, 1 Zr at 2.07 Å
Volume 175.7 Å³ per formula unit, formation energy -26.63 eV per formula unit
Same arrangement of atoms: MnRe2O8

### Ba6Ca2Ru3TaO18
Space group P3m1 (No. 156), 30 atoms in the conventional cell
Cell: a = 5.894 Å, c = 14.669 Å
Ba ×1 at 0.3333 0.6667 0.6089; neighbours 12 O at 2.78–3.38 Å
Ba ×1 at 0.0000 0.0000 0.4084; neighbours 12 O at 2.95–3.11 Å
Ba ×1 at 0.0000 0.0000 0.1017; neighbours 12 O at 2.82–3.26 Å
Ba ×1 at 0.3333 0.6667 0.9076; neighbours 12 O at 2.95–3.08 Å
Ba ×1 at 0.6667 0.3333 0.7524; neighbours 12 O at 2.91–2.98 Å
Ba ×1 at 0.6667 0.3333 0.2475; neighbours 12 O at 2.93–2.97 Å
Ca ×1 at 0.6667 0.3333 0.5021; neighbours 6 O at 2.23 Å
Ca ×1 at 0.6667 0.3333 0.9993; neighbours 6 O at 2.23–2.24 Å
Ta ×1 at 0.3333 0.6667 0.3450; neighbours 6 O at 1.88–2.11 Å, 1 Ru at 2.79 Å
Ru ×1 at 0.0000 0.0000 0.6588; neighbours 6 O at 1.88–2.04 Å, 1 Ru at 2.69 Å
Ru ×1 at 0.0000 0.0000 0.8423; neighbours 6 O at 1.87–2.05 Å, 1 Ru at 2.69 Å
Ru ×1 at 0.3333 0.6667 0.1550; neighbours 6 O at 1.88–2.04 Å, 1 Ta at 2.79 Å
O ×3 at 0.0109 0.5055 0.4074; neighbours 1 Ta at 1.88 Å, 1 Ca at 2.24 Å, 4 Ba at 2.93–3.38 Å
O ×3 at 0.3113 0.1556 0.5909; neighbours 1 Ru at 1.88 Å, 1 Ca at 2.23 Å, 4 Ba at 2.96–3.11 Å
O ×3 at 0.3135 0.1567 0.9084; neighbours 1 Ru at 1.87 Å, 1 Ca at 2.24 Å, 4 Ba at 2.91–3.26 Å
O ×3 at 0.0219 0.5109 0.0873; neighbours 1 Ru at 1.88 Å, 1 Ca at 2.23 Å, 4 Ba at 2.96–3.08 Å
O ×3 at 0.6977 0.8489 0.7501; neighbours 2 Ru at 2.04 Å, 4 Ba at 2.78–2.97 Å
O ×3 at 0.6344 0.8172 0.2463; neighbours 1 Ru at 2.04 Å, 1 Ta at 2.11 Å, 4 Ba at 2.82–3.02 Å
Volume 441.4 Å³ per formula unit, formation energy -77.32 eV per formula unit

### CsNdCdTe3
Space group Cmcm (No. 63), 24 atoms in the conventional cell
Cell: a = 4.542 Å, b = 16.603 Å, c = 11.874 Å
Cs ×4 at 0.0000 0.2479 0.2500; neighbours 8 Te at 3.78–4.09 Å, 3 Cd at 4.20–4.77 Å, 2 Cs at 4.54 Å, 6 Nd at 5.13–5.56 Å
Nd ×4 at 0.5000 0.0000 0.5000; neighbours 6 Te at 3.16 Å, 4 Cd at 3.79 Å, 2 Nd at 4.54 Å, 6 Cs at 5.13–5.56 Å
Cd ×4 at 0.5000 0.4607 0.2500; neighbours 4 Te at 2.79–2.86 Å, 4 Nd at 3.79 Å, 3 Cs at 4.20–4.77 Å
Te ×8 at 0.5000 0.3727 0.4498; neighbours 1 Cd at 2.79 Å, 2 Nd at 3.16 Å, 3 Cs at 3.88–4.09 Å
Te ×4 at 0.5000 0.0657 0.2500; neighbours 2 Cd at 2.86 Å, 2 Nd at 3.16 Å, 2 Cs at 3.78 Å
Volume 223.9 Å³ per formula unit, formation energy -7.82 eV per formula unit

### Na3CaZnPS2O12
Space group P1 (No. 1), 120 atoms in the conventional cell
Cell: a = 8.921 Å, b = 8.988 Å, c = 21.501 Å, α = 88.64 °, β = 89.06 °, γ = 60.50 °
Na: neighbours 6 to 9 O at 2.23–3.02 Å
Ca: neighbours 7 to 8 O at 2.23–2.87 Å
Zn: neighbours 4 to 6 O at 1.89–2.35 Å
P: neighbours 4 O at 1.52–1.57 Å
S: neighbours 4 O at 1.44–1.50 Å
O: neighbours 0 to 1 P at 1.52–1.57 Å, 0 to 1 Zn at 1.89–2.35 Å, 0 to 3 Na at 2.23–3.02 Å, 0 to 1 S at 1.44–1.50 Å, 0 to 2 Ca at 2.23–2.87 Å
Volume 250.0 Å³ per formula unit, formation energy -45.53 eV per formula unit

### Mg16PrAl12
Space group R3m (No. 160), 87 atoms in the conventional cell
Cell: a = 15.095 Å, c = 8.899 Å
Pr ×3 at 0.6667 0.3333 0.7061; neighbours 7 Mg at 3.11–3.56 Å, 9 Al at 3.24 Å
Mg ×3 at 0.0000 0.0000 0.9954; neighbours 12 Al at 3.15–3.23 Å, 3 Mg at 3.15 Å, 1 Pr at 3.36 Å
Mg ×9 at 0.1143 0.8857 0.8831; neighbours 6 Al at 3.05–3.11 Å, 5 Mg at 3.05–3.41 Å
Mg ×9 at 0.8665 0.1335 0.4495; neighbours 5 Al at 2.86–3.18 Å, 7 Mg at 3.05–3.27 Å, 1 Pr at 3.56 Å
Mg ×9 at 0.1108 0.8892 0.5005; neighbours 5 Al at 2.79–3.17 Å, 7 Mg at 3.11–3.41 Å, 1 Pr at 3.11 Å
Mg ×18 at 0.9942 0.3014 0.6942; neighbours 4 Al at 2.92–3.19 Å, 7 Mg at 3.05–3.16 Å
Al ×9 at 0.2121 0.7879 0.5987; neighbours 3 Al at 2.66–2.76 Å, 8 Mg at 2.79–3.22 Å
Al ×9 at 0.2721 0.7279 0.3573; neighbours 3 Al at 2.66–2.77 Å, 6 Mg at 2.86–3.15 Å, 1 Pr at 3.25 Å
Al ×18 at 0.8484 0.3310 0.5164; neighbours 3 Al at 2.71–2.81 Å, 7 Mg at 2.92–3.23 Å, 1 Pr at 3.24 Å
Volume 585.4 Å³ per formula unit, formation energy -2.32 eV per formula unit
Same arrangement of atoms: Mg16YAl12, Mg16PmAl12, Mg16LaAl12, Mg16ThAl12

### KV2PO8
Space group P-1 (No. 2), 96 atoms in the conventional cell
Cell: a = 4.698 Å, b = 13.804 Å, c = 21.024 Å, α = 70.85 °, β = 89.52 °, γ = 88.48 °
K ×2 at 0.8098 0.4686 0.3738; neighbours 12 O at 2.74–3.48 Å
K ×2 at 0.1888 0.1597 0.8724; neighbours 12 O at 2.73–3.46 Å
K ×2 at 0.7454 0.3435 0.1300; neighbours 11 O at 2.68–3.55 Å
K ×2 at 0.2513 0.0276 0.6319; neighbours 10 O at 2.71–3.25 Å
V ×2 at 0.3203 0.3728 0.2570; neighbours 5 O at 1.60–2.02 Å
V ×2 at 0.7976 0.1548 0.0230; neighbours 5 O at 1.59–1.99 Å
V ×2 at 0.3213 0.1305 0.2405; neighbours 5 O at 1.60–2.02 Å
V ×2 at 0.6698 0.3714 0.7568; neighbours 5 O at 1.60–1.99 Å
V ×2 at 0.1975 0.3209 0.5216; neighbours 5 O at 1.59–1.99 Å
V ×2 at 0.6700 0.1301 0.7407; neighbours 5 O at 1.60–1.99 Å
V ×2 at 0.6956 0.1711 0.4801; neighbours 5 O at 1.59–2.00 Å
V ×2 at 0.3009 0.3460 0.9812; neighbours 5 O at 1.59–1.99 Å
P ×2 at 0.1777 0.1675 0.3806; neighbours 4 O at 1.52–1.54 Å
P ×2 at 0.6848 0.3364 0.6163; neighbours 4 O at 1.52–1.54 Å
P ×2 at 0.3086 0.0449 0.1179; neighbours 4 O at 1.52–1.54 Å
P ×2 at 0.8166 0.4494 0.8820; neighbours 4 O at 1.52–1.54 Å
O ×2 at 0.3967 0.2120 0.5351; neighbours 2 V at 1.69–2.00 Å, 1 K at 2.79 Å
O ×2 at 0.5995 0.2508 0.0362; neighbours 2 V at 1.69–1.99 Å, 1 K at 2.78 Å
O ×2 at 0.1276 0.0678 0.0547; neighbours 1 P at 1.52 Å, 1 V at 1.92 Å, 1 K at 3.39 Å
O ×2 at 0.8654 0.1478 0.4013; neighbours 1 P at 1.53 Å, 1 V at 1.95 Å, 1 K at 2.80 Å
O ×2 at 0.8654 0.3756 0.5530; neighbours 1 P at 1.52 Å, 1 V at 1.92 Å, 1 K at 3.42 Å
O ×2 at 0.1006 0.2492 0.9745; neighbours 2 V at 1.70–1.99 Å, 1 K at 2.83 Å
O ×2 at 0.8957 0.2747 0.4729; neighbours 2 V at 1.70–1.99 Å, 1 K at 2.82 Å
O ×2 at 0.1306 0.4469 0.9020; neighbours 1 P at 1.53 Å, 1 V at 1.95 Å, 1 K at 2.82 Å
O ×2 at 0.3691 0.3516 0.5968; neighbours 1 P at 1.53 Å, 1 V at 1.95 Å, 1 K at 2.85 Å
O ×2 at 0.7628 0.2226 0.6532; neighbours 1 P at 1.54 Å, 1 V at 1.92 Å
O ×2 at 0.6679 0.1356 0.9585; neighbours 1 V at 1.59 Å, 2 K at 2.84–2.99 Å
O ×2 at 0.6241 0.0500 0.0984; neighbours 1 P at 1.53 Å, 1 V at 1.95 Å, 1 K at 2.87 Å
O ×2 at 0.7442 0.0653 0.8364; neighbours 1 P at 1.53 Å, 1 V at 1.95 Å, 2 K at 2.73–3.08 Å
O ×2 at 0.3267 0.4047 0.4571; neighbours 1 V at 1.59 Å, 2 K at 2.83–2.95 Å
O ×2 at 0.2165 0.2823 0.3427; neighbours 1 P at 1.54 Å, 1 V at 1.89 Å, 1 K at 3.39 Å
O ×2 at 0.6347 0.4218 0.9454; neighbours 1 P at 1.52 Å, 1 V at 1.92 Å, 1 K at 3.55 Å
O ×2 at 0.2540 0.1021 0.3360; neighbours 1 P at 1.53 Å, 1 V at 1.94 Å, 2 K at 2.84–2.95 Å
O ×2 at 0.7400 0.4021 0.6612; neighbours 1 P at 1.54 Å, 1 V at 1.94 Å, 2 K at 2.74–3.05 Å
O ×2 at 0.7689 0.3732 0.8441; neighbours 1 P at 1.54 Å, 1 V at 1.91 Å, 1 K at 3.39 Å
O ×2 at 0.8240 0.0779 0.5405; neighbours 1 V at 1.59 Å, 2 K at 2.71–3.25 Å
O ×2 at 0.1727 0.3801 0.0410; neighbours 1 V at 1.59 Å, 2 K at 2.68–3.22 Å
O ×2 at 0.2267 0.1223 0.1543; neighbours 1 P at 1.54 Å, 1 V at 1.91 Å
O ×2 at 0.3615 0.1332 0.4436; neighbours 1 P at 1.52 Å, 1 V at 1.91 Å
O ×2 at 0.7434 0.5603 0.8382; neighbours 1 P at 1.54 Å, 1 V at 1.93 Å, 2 K at 2.81–2.96 Å
O ×2 at 0.7722 0.0198 0.7270; neighbours 2 V at 1.70–2.02 Å, 2 K at 2.98–3.15 Å
O ×2 at 0.2194 0.2547 0.2254; neighbours 2 V at 1.69–2.02 Å, 2 K at 2.97–3.18 Å
O ×2 at 0.7731 0.2478 0.7704; neighbours 2 V at 1.69–1.99 Å, 2 K at 2.85–3.46 Å
O ×2 at 0.2191 0.4821 0.2719; neighbours 2 V at 1.69–1.99 Å, 2 K at 2.83–3.48 Å
O ×2 at 0.6612 0.3685 0.2587; neighbours 1 V at 1.60 Å, 2 K at 2.86–3.24 Å
O ×2 at 0.3292 0.1323 0.7401; neighbours 1 V at 1.60 Å, 2 K at 2.99–3.10 Å
O ×2 at 0.6622 0.1286 0.2391; neighbours 1 V at 1.60 Å, 2 K at 2.88–3.13 Å
O ×2 at 0.3290 0.3733 0.7575; neighbours 1 V at 1.60 Å, 2 K at 2.97–3.22 Å
Volume 161.0 Å³ per formula unit, formation energy -29.61 eV per formula unit